Relaxed crystal structures (calculated, ±1.2 kcal/mol per atom)

Pm2PdSi
Space group Fm-3m (No. 225), 16 atoms in the conventional cell
Cell: a = 7.121 Å
Pm ×8 at 0.2500 0.2500 0.2500
Si ×4 at 0.5000 0.0000 0.5000
Pd ×4 at 0.5000 0.0000 0.0000
Volume 90.3 Å³ per formula unit, formation energy -65 kcal/mol

---

Li5Co4NiO10
Space group C2/m (No. 12), 40 atoms in the conventional cell
Cell: a = 9.435 Å, b = 2.796 Å, c = 12.393 Å, β = 102.77 °
Li ×4 at 0.8979 0.0000 0.3021
Li ×2 at 0.0000 0.5000 0.5000
Li ×4 at 0.1982 0.5000 0.8916
Co ×4 at 0.0956 0.5000 0.2032
Co ×4 at 0.1990 0.0000 0.4011
Ni ×2 at 0.0000 0.0000 0.0000
O ×4 at 0.9583 0.0000 0.1563
O ×4 at 0.0632 0.5000 0.3500
O ×4 at 0.1646 0.0000 0.5475
O ×4 at 0.2677 0.5000 0.7453
O ×4 at 0.3665 0.0000 0.9424
Volume 159.4 Å³ per formula unit, formation energy -795 kcal/mol

---

Zn2CuGaSe4
Space group I-42m (No. 121), 16 atoms in the conventional cell
Cell: a = 5.629 Å, c = 11.139 Å
Zn ×4 at 0.0000 0.5000 0.2500
Ga ×2 at 0.5000 0.5000 0.5000
Cu ×2 at 0.5000 0.5000 0.0000
Se ×8 at 0.2511 0.7489 0.3774
Volume 176.5 Å³ per formula unit, formation energy -145 kcal/mol

---

KCaLaFeO6
Space group F-43m (No. 216), 40 atoms in the conventional cell
Cell: a = 8.016 Å
K ×4 at 0.5000 0.5000 0.5000
Ca ×4 at 0.7500 0.7500 0.2500
La ×4 at 0.0000 0.0000 0.0000
Fe ×4 at 0.7500 0.7500 0.7500
O ×24 at 0.5225 0.7500 0.7500
Volume 128.8 Å³ per formula unit, formation energy -491 kcal/mol

---

Er2US3O2
Space group I4mm (No. 107), 16 atoms in the conventional cell
Cell: a = 3.775 Å, c = 20.727 Å
Er ×2 at 0.5000 0.5000 0.0023
Er ×2 at 0.0000 0.0000 0.1882
U ×2 at 0.5000 0.5000 0.3105
S ×2 at 0.0000 0.0000 0.3720
S ×2 at 0.5000 0.5000 0.1295
S ×2 at 0.5000 0.5000 0.4952
O ×4 at 0.5000 0.0000 0.2512
Volume 147.7 Å³ per formula unit, formation energy -541 kcal/mol

---

SmCuZnAs2
Space group P3m1 (No. 156), 5 atoms in the conventional cell
Cell: a = 4.121 Å, c = 6.739 Å
Sm ×1 at 0.3333 0.6667 0.9852
Zn ×1 at 0.0000 0.0000 0.3759
Cu ×1 at 0.6667 0.3333 0.6417
As ×1 at 0.6667 0.3333 0.2532
As ×1 at 0.0000 0.0000 0.7440
Volume 99.1 Å³ per formula unit, formation energy -97 kcal/mol

---

BiMo2O10
Space group P-1 (No. 2), 26 atoms in the conventional cell
Cell: a = 5.774 Å, b = 6.191 Å, c = 11.568 Å, α = 89.98 °, β = 89.90 °, γ = 65.08 °
Bi ×2 at 0.2536 0.3338 0.7501
Mo ×2 at 0.5982 0.7966 0.5950
Mo ×2 at 0.4024 0.2034 0.0950
O ×2 at 0.9119 0.1064 0.7519
O ×2 at 0.5094 0.9462 0.7500
O ×2 at 0.4330 0.1603 0.5679
O ×2 at 0.5644 0.8396 0.0679
O ×2 at 0.9980 0.1723 0.6563
O ×2 at 0.9984 0.8297 0.1533
O ×2 at 0.9211 0.6494 0.6177
O ×2 at 0.0793 0.3506 0.1176
O ×2 at 0.4669 0.6016 0.6204
O ×2 at 0.5332 0.3986 0.1207
Volume 187.5 Å³ per formula unit, formation energy -400 kcal/mol

---

HoFe5Al7
Space group Imm2 (No. 44), 26 atoms in the conventional cell
Cell: a = 5.007 Å, b = 8.642 Å, c = 8.632 Å
Ho ×2 at 0.0000 0.0000 0.0043
Al ×2 at 0.0000 0.0000 0.6598
Al ×2 at 0.0000 0.0000 0.3391
Al ×4 at 0.5000 0.8422 0.4923
Al ×2 at 0.5000 0.0000 0.7733
Al ×4 at 0.0000 0.2907 0.5044
Fe ×8 at 0.2516 0.7503 0.7488
Fe ×2 at 0.5000 0.0000 0.2351
Volume 186.8 Å³ per formula unit, formation energy -108 kcal/mol